Crystal structure (computed, ±0.03 eV/atom)

### K3Mo3Se14
Space group Cmc2_1 (No. 36), 320 atoms in the conventional cell
Cell: a = 23.593 Å, b = 17.458 Å, c = 20.379 Å
K ×8 at 0.6261 0.6842 0.6204; neighbours 13 Se at 3.28–4.15 Å
K ×8 at 0.3755 0.4615 0.3317; neighbours 11 Se at 3.26–3.87 Å
K ×8 at 0.6260 0.8170 0.1230; neighbours 11 Se at 3.27–3.98 Å
K ×4 at 0.5000 0.5179 0.0957; neighbours 10 Se at 3.32–4.12 Å
K ×8 at 0.7473 0.7218 0.3380; neighbours 11 Se at 3.35–4.02 Å
K ×8 at 0.8779 0.4416 0.3623; neighbours 11 Se at 3.34–3.98 Å
K ×4 at 0.5000 0.9657 0.6352; neighbours 11 Se at 3.27–4.06 Å
Mo ×8 at 0.5575 0.2312 0.3909; neighbours 7 Se at 2.49–2.66 Å, 2 Mo at 2.72–2.74 Å
Mo ×8 at 0.7527 0.5104 0.1885; neighbours 7 Se at 2.51–2.65 Å, 2 Mo at 2.75 Å
Mo ×8 at 0.5586 0.6944 0.3938; neighbours 7 Se at 2.50–2.67 Å, 2 Mo at 2.75–2.77 Å
Mo ×4 at 0.5000 0.7479 0.2868; neighbours 7 Se at 2.51–2.62 Å, 2 Mo at 2.75 Å
Mo ×8 at 0.1864 0.4534 0.5775; neighbours 7 Se at 2.50–2.63 Å, 2 Mo at 2.75–2.77 Å
Mo ×8 at 0.3037 0.5511 0.0748; neighbours 7 Se at 2.52–2.66 Å, 2 Mo at 2.76 Å
Mo ×4 at 0.5000 0.2537 0.2757; neighbours 7 Se at 2.50–2.66 Å, 2 Mo at 2.74 Å
Se ×4 at 0.5000 0.4259 0.9097; neighbours 1 Se at 2.35 Å, 2 Mo at 2.54 Å, 3 K at 3.87–4.12 Å
Se ×4 at 0.5000 0.1864 0.8964; neighbours 3 Mo at 2.50 Å, 2 K at 3.71 Å
Se ×4 at 0.5000 0.6519 0.8681; neighbours 3 Mo at 2.49 Å, 2 K at 3.62 Å
Se ×4 at 0.5000 0.1292 0.7134; neighbours 1 Se at 2.36 Å, 1 Mo at 2.62 Å, 3 K at 3.27–3.62 Å
Se ×8 at 0.7580 0.4320 0.4686; neighbours 1 Se at 2.35 Å, 2 Mo at 2.61–2.62 Å, 1 K at 3.57 Å
Se ×8 at 0.4321 0.3641 0.7790; neighbours 2 Se at 2.51–2.61 Å, 2 Mo at 2.53–2.56 Å, 1 K at 3.49 Å
Se ×8 at 0.6103 0.2738 0.2850; neighbours 1 Se at 2.52 Å, 2 Mo at 2.60–2.63 Å, 3 K at 3.43–3.65 Å
Se ×8 at 0.3655 0.3143 0.4448; neighbours 2 Se at 2.35 Å, 1 Mo at 2.57 Å, 2 K at 3.46–3.89 Å
Se ×8 at 0.1086 0.5244 0.5101; neighbours 1 Se at 2.36 Å, 1 Mo at 2.61 Å, 3 K at 3.36–3.76 Å
Se ×8 at 0.6886 0.6267 0.1826; neighbours 2 Mo at 2.53–2.57 Å, 2 Se at 2.55–2.58 Å, 2 K at 3.83 Å
Se ×8 at 0.3908 0.6420 0.0504; neighbours 1 Se at 2.36 Å, 1 Mo at 2.64 Å, 2 K at 3.42–3.49 Å
Se ×8 at 0.5926 0.8933 0.5312; neighbours 1 Se at 2.36 Å, 1 Mo at 2.63 Å, 3 K at 3.30–4.15 Å
Se ×8 at 0.7546 0.4783 0.8180; neighbours 1 Se at 2.36 Å, 1 Mo at 2.65 Å, 3 K at 3.26–3.52 Å
Se ×4 at 0.5000 0.4818 0.7694; neighbours 2 Se at 2.61 Å, 3 K at 3.35–3.54 Å
Se ×8 at 0.4318 0.1417 0.2935; neighbours 2 Se at 2.52–2.63 Å, 2 Mo at 2.54–2.56 Å, 2 K at 3.97–4.06 Å
Se ×8 at 0.3484 0.1820 0.4498; neighbours 1 Se at 2.35 Å, 1 Mo at 2.66 Å, 2 K at 3.37–3.58 Å
Se ×8 at 0.2471 0.5702 0.5864; neighbours 3 Mo at 2.50–2.52 Å, 2 K at 3.55–3.66 Å
Se ×8 at 0.6426 0.5072 0.6741; neighbours 1 Se at 2.58 Å, 2 Mo at 2.60–2.63 Å, 3 K at 3.29–3.75 Å
Se ×4 at 0.5000 0.7666 0.6465; neighbours 1 Se at 2.36 Å, 1 Mo at 2.66 Å, 3 K at 3.35–3.48 Å
Se ×8 at 0.1370 0.5070 0.6840; neighbours 1 Se at 2.41 Å, 2 Mo at 2.62 Å, 3 K at 3.32–3.76 Å
Se ×8 at 0.2493 0.2542 0.6750; neighbours 2 Se at 2.55–2.79 Å, 3 K at 3.34–3.37 Å
Se ×8 at 0.2423 0.6656 0.0483; neighbours 1 Se at 2.35 Å, 2 Mo at 2.53 Å, 1 K at 4.07 Å
Se ×8 at 0.6529 0.3760 0.9332; neighbours 2 Se at 2.41 Å, 1 Mo at 2.67 Å, 3 K at 3.41–4.01 Å
Se ×4 at 0.5000 0.2292 0.4993; neighbours 1 Se at 2.36 Å, 2 Mo at 2.59 Å, 2 K at 3.98 Å
Se ×8 at 0.3904 0.7664 0.2980; neighbours 1 Se at 2.51 Å, 2 Mo at 2.62 Å, 3 K at 3.34–3.69 Å
Se ×4 at 0.5000 0.3408 0.9989; neighbours 1 Se at 2.35 Å, 2 Mo at 2.62 Å, 3 K at 3.67–3.89 Å
Se ×8 at 0.8230 0.6201 0.1841; neighbours 2 Se at 2.41–2.79 Å, 2 Mo at 2.53 Å, 2 K at 3.85–4.02 Å
Se ×4 at 0.5000 0.7512 0.1597; neighbours 1 Se at 2.36 Å, 1 Mo at 2.59 Å, 2 K at 3.27 Å
Se ×4 at 0.5000 0.9755 0.8126; neighbours 2 Se at 2.63 Å, 3 K at 3.38–3.62 Å
Se ×8 at 0.3791 0.5159 0.4970; neighbours 1 Se at 2.41 Å, 1 Mo at 2.66 Å, 3 K at 3.50–3.87 Å
Se ×8 at 0.6341 0.7532 0.4710; neighbours 1 Se at 2.42 Å, 1 Mo at 2.59 Å, 3 K at 3.28–3.98 Å
Se ×8 at 0.7515 0.3974 0.2723; neighbours 1 Se at 2.36 Å, 1 Mo at 2.61 Å, 3 K at 3.35–3.58 Å
Se ×4 at 0.5000 0.3603 0.1869; neighbours 1 Se at 2.36 Å, 1 Mo at 2.59 Å, 3 K at 3.32–3.36 Å
Se ×4 at 0.5000 0.1189 0.4321; neighbours 1 Se at 2.36 Å, 2 Mo at 2.53 Å
Volume 524.6 Å³ per formula unit, formation energy -0.643 eV/atom